## Relaxed crystal structure (calculated, ±5 kJ/mol per atom)

### CuAs
Space group C2/m (No. 12), 20 atoms in the conventional cell
Cell: a = 12.193 Å, b = 3.519 Å, c = 9.069 Å, β = 123.09 °
Cu ×2 at 0.5000 0.5000 0.5000; neighbours 6 As at 2.45–3.01 Å, 4 Cu at 2.70–2.94 Å
Cu ×4 at 0.2121 0.5000 0.2866; neighbours 5 As at 2.38–2.57 Å, 3 Cu at 2.64–2.94 Å
Cu ×4 at 0.9687 0.0000 0.7731; neighbours 5 As at 2.40–2.65 Å, 3 Cu at 2.64–2.70 Å
As ×2 at 0.0000 0.5000 0.0000; neighbours 6 Cu at 2.47–2.57 Å
As ×4 at 0.3012 0.5000 0.1096; neighbours 3 Cu at 2.38–3.01 Å, 2 As at 2.43 Å
As ×4 at 0.1347 0.5000 0.4875; neighbours 7 Cu at 2.45–2.65 Å
Volume 32.6 Å³ per formula unit, formation energy 16 kJ/mol

* * *

## Relaxed crystal structures

### Cu3AsF12
Space group I4/mmm (No. 139), 32 atoms in the conventional cell
Cell: a = 7.635 Å, c = 7.640 Å
Cu ×4 at 0.5000 0.0000 0.5000
Cu ×2 at 0.5000 0.5000 0.0000
As ×2 at 0.0000 0.0000 0.0000
F ×8 at 0.2680 0.5000 0.0000
F ×8 at 0.5000 0.2757 0.5000
F ×4 at 0.0000 0.0000 0.7797
F ×4 at 0.5000 0.0000 0.7500
Volume 222.7 Å³ per formula unit, formation energy -2825 kJ/mol

---

### CuH3As2OF13
Space group Pnma (No. 62), 80 atoms in the conventional cell
Cell: a = 12.720 Å, b = 6.971 Å, c = 10.472 Å
Cu ×4 at 0.5000 0.0000 0.0000
As ×4 at 0.6490 0.2500 0.7498
As ×4 at 0.4027 0.7500 0.7275
H ×8 at 0.6585 0.6321 0.5661
H ×4 at 0.6659 0.7500 0.4297
O ×4 at 0.6800 0.7500 0.5217
F ×8 at 0.4044 0.9248 0.8507
F ×8 at 0.6337 0.0755 0.8670
F ×4 at 0.5476 0.7500 0.0117
F ×4 at 0.7822 0.2500 0.7786
F ×8 at 0.6679 0.4239 0.6357
F ×4 at 0.5178 0.2500 0.7220
F ×8 at 0.4026 0.5724 0.6159
F ×4 at 0.5371 0.7500 0.7309
F ×4 at 0.2697 0.7500 0.7362
Volume 232.1 Å³ per formula unit, formation energy -3874 kJ/mol

---

### Li2CuAsF6
Space group Fm-3m (No. 225), 40 atoms in the conventional cell
Cell: a = 8.297 Å
Li ×8 at 0.2500 0.7500 0.7500
Cu ×4 at 0.5000 0.0000 0.0000
As ×4 at 0.0000 0.5000 0.5000
F ×24 at 0.0000 0.0000 0.2430
Volume 142.8 Å³ per formula unit, formation energy -1866 kJ/mol